ZnIn2O4 polymorphs (computed, machine-learned potential, ±5 kJ/mol)

A) Pnma, 87.4 Å³ per formula unit, relative energy 36.2 kJ/mol; a = 9.741 Å, b = 3.270 Å, c = 10.978 Å
   Zn (0.246, 0.750, 0.162): 3 O at 1.89–1.94 Å
   In (0.950, 0.250, 0.125): 6 O at 2.10–2.19 Å
   In (0.900, 0.250, 0.597): 6 O at 2.13–2.22 Å
   O (0.688, 0.250, 0.672): 1 Zn at 1.93 Å, 3 In at 2.18–2.22 Å
   O (0.615, 0.250, 0.964): 1 Zn at 1.94 Å, 3 In at 2.19 Å
   O (0.075, 0.250, 0.281): 3 In at 2.10–2.13 Å
   O (0.915, 0.250, 0.933): 1 Zn at 1.89 Å, 3 In at 2.13–2.19 Å
B) Pnma, 88.0 Å³ per formula unit, relative energy 41.0 kJ/mol; a = 10.374 Å, b = 3.259 Å, c = 10.413 Å
   Zn (0.127, 0.250, 0.921): 3 O at 1.86–1.95 Å
   In (0.142, 0.250, 0.216): 6 O at 2.14–2.22 Å
   In (0.111, 0.250, 0.583): 6 O at 2.14–2.24 Å
   O (0.025, 0.250, 0.386): 4 In at 2.14–2.24 Å
   O (0.953, 0.250, 0.879): 1 Zn at 1.86 Å, 2 In at 2.15 Å
   O (0.277, 0.750, 0.260): 1 Zn at 1.95 Å, 3 In at 2.18 Å
   O (0.264, 0.250, 0.040): 1 Zn at 1.88 Å, 3 In at 2.14–2.22 Å
C) Fd-3m, 87.5 Å³ per formula unit, relative energy 0.0 kJ/mol; a = 8.881 Å; origin choice 2
   Zn (0.625, 0.125, 0.125): 4 O at 2.02 Å
   In (0.250, 0.750, 0.500): 6 O at 2.16 Å
   O (0.757, 0.257, 0.257): 1 Zn at 2.02 Å, 3 In at 2.16 Å


ZnIn2S4 polymorphs (±7 meV/atom)

A) P3m1, 157.2 Å³ per formula unit, relative energy 71 meV/atom
   Zn: 4 S at 2.30–2.58 Å
   In: 4 to 6 S at 2.43–2.70 Å
   S: 0 to 3 Zn at 2.30–2.58 Å, 0 to 4 In at 2.43–2.70 Å

B) R3m, 157.2 Å³ per formula unit, relative energy 72 meV/atom
   Zn: 4 S at 2.30–2.59 Å
   In: 4 to 6 S at 2.43–2.70 Å
   S: 0 to 4 In at 2.43–2.70 Å, 0 to 3 Zn at 2.30–2.59 Å

C) Fd-3m, 147.6 Å³ per formula unit, relative energy 0 meV/atom
   Zn: 4 S at 2.37 Å
   In: 6 S at 2.59 Å
   S: 1 Zn at 2.37 Å, 3 In at 2.59 Å

D) P2/m, 158.4 Å³ per formula unit, relative energy 4 meV/atom
   Zn: 4 S at 2.33–2.38 Å
   In: 4 to 6 S at 2.41–2.62 Å
   S: 0 to 2 Zn at 2.33–2.38 Å, 1 to 4 In at 2.41–2.62 Å

E) P-3m1, 159.7 Å³ per formula unit, relative energy 77 meV/atom
   Zn: 4 S at 2.30–2.57 Å
   In: 4 to 6 S at 2.37–2.76 Å
   S: 0 to 4 Zn at 2.30–2.57 Å, 0 to 4 In at 2.37–2.76 Å

F) P6_3mc, 157.3 Å³ per formula unit, relative energy 72 meV/atom
   Zn: 4 S at 2.30–2.59 Å
   In: 4 to 6 S at 2.43–2.70 Å
   S: 0 to 3 Zn at 2.30–2.59 Å, 0 to 4 In at 2.43–2.70 Å


ZnLaCrWO6 polymorphs (±6 kJ/mol)

A) Pc, 113.3 Å³ per formula unit, relative energy 0.0 kJ/mol
   La: 12 O at 2.34–3.37 Å
   Zn: 4 O at 2.04–2.21 Å
   Cr: 6 O at 1.93–2.07 Å
   W: 6 O at 1.93–2.10 Å
   O: 1 Cr at 1.93–2.07 Å, 1 W at 1.93–2.10 Å, 2 La at 2.34–3.37 Å, 0 to 1 Zn at 2.04–2.21 Å

B) F-43m, 120.7 Å³ per formula unit, relative energy 206.0 kJ/mol
   La: 12 O at 2.77 Å
   Zn: 6 O at 2.02 Å
   W: 6 O at 1.90 Å
   O: 1 W at 1.90 Å, 1 Zn at 2.02 Å, 2 La at 2.77 Å